# Crystal structures (computed, ±5 kJ/mol per atom)

### LiMgIn2
Space group Fm-3m (No. 225), 16 atoms in the conventional cell
Cell: a = 6.948 Å
Li ×4 at 0.0000 0.0000 0.0000; neighbours 8 In at 3.01 Å
Mg ×4 at 0.0000 0.0000 0.5000; neighbours 8 In at 3.01 Å
In ×8 at 0.7500 0.7500 0.7500; neighbours 4 Mg at 3.01 Å, 4 Li at 3.01 Å, 6 In at 3.47 Å
Volume 83.9 Å³ per formula unit, formation energy -75 kJ/mol

### Nb5B6
Space group Cmmm (No. 65), 22 atoms in the conventional cell
Cell: a = 3.141 Å, b = 22.726 Å, c = 3.294 Å
Nb ×2 at 0.5000 0.5000 0.5000; neighbours 12 B at 2.45–2.49 Å, 8 Nb at 3.04–3.29 Å
Nb ×4 at 0.0000 0.6143 0.5000; neighbours 7 B at 2.36–2.57 Å, 10 Nb at 2.91–3.29 Å
Nb ×4 at 0.0000 0.8057 0.0000; neighbours 7 B at 2.40–2.55 Å, 10 Nb at 2.91–3.29 Å
B ×4 at 0.0000 0.9180 0.0000; neighbours 2 B at 1.84 Å, 7 Nb at 2.39–2.55 Å
B ×4 at 0.0000 0.7273 0.5000; neighbours 2 B at 1.88 Å, 7 Nb at 2.40–2.57 Å
B ×4 at 0.0000 0.5397 0.0000; neighbours 3 B at 1.80–1.84 Å, 6 Nb at 2.36–2.45 Å
Volume 117.6 Å³ per formula unit, formation energy -894 kJ/mol

---

# Crystal structure (±0.7 kcal/mol per atom)

LiCo2P3O10
Space group P2_1/m (No. 11), 32 atoms in the conventional cell
Cell: a = 4.577 Å, b = 8.422 Å, c = 8.953 Å, β = 97.71 °
Li ×2 at 0.0000 0.5000 0.0000
Co ×4 at 0.0372 0.5669 0.3348
P ×2 at 0.5382 0.2500 0.8563
P ×2 at 0.6667 0.2500 0.1769
P ×2 at 0.3971 0.2500 0.4641
O ×4 at 0.7743 0.9010 0.5150
O ×2 at 0.7613 0.7500 0.2398
O ×4 at 0.2850 0.6002 0.1569
O ×2 at 0.4440 0.2500 0.0246
O ×2 at 0.2983 0.7500 0.4461
O ×4 at 0.1603 0.5993 0.8150
O ×2 at 0.4340 0.2500 0.2894
Volume 171.0 Å³ per formula unit, formation energy -850 kcal/mol